Relaxed crystal structures (computed, ±3 kJ/mol per atom)

K4P21I
Space group Cmcm (No. 63), 104 atoms in the conventional cell
Cell: a = 21.715 Å, b = 12.713 Å, c = 9.693 Å
K ×8 at 0.0869 0.1650 0.2500; neighbours 7 P at 3.16–3.75 Å, 1 I at 3.56 Å
K ×8 at 0.8796 0.5000 0.5000; neighbours 6 P at 3.42–3.60 Å, 2 I at 3.77 Å
P ×4 at 0.0000 0.9656 0.2500; neighbours 2 P at 2.14 Å, 2 K at 3.16 Å
P ×8 at 0.2264 0.4418 0.2500; neighbours 2 P at 2.15 Å, 2 K at 3.42 Å
P ×16 at 0.1512 0.1549 0.9266; neighbours 3 P at 2.19–2.24 Å, 1 K at 3.43 Å
P ×16 at 0.7795 0.2828 0.9174; neighbours 3 P at 2.20 Å, 1 K at 3.60 Å
P ×8 at 0.0000 0.1452 0.9162; neighbours 3 P at 2.14–2.21 Å, 2 K at 3.75 Å
P ×8 at 0.2192 0.7265 0.7500; neighbours 3 P at 2.15–2.20 Å, 1 K at 3.19 Å
P ×8 at 0.3252 0.5487 0.7500; neighbours 3 P at 2.15–2.24 Å, 1 K at 3.32 Å
P ×16 at 0.9253 0.2573 0.8658; neighbours 3 P at 2.19–2.25 Å, 1 K at 3.49 Å
I ×4 at 0.0000 0.4028 0.2500; neighbours 6 K at 3.56–3.77 Å
Volume 668.9 Å³ per formula unit, formation energy −837 kJ/mol

KPbI3
Space group Pnma (No. 62), 20 atoms in the conventional cell
Cell: a = 9.951 Å, b = 4.644 Å, c = 17.309 Å
K ×4 at 0.3793 0.2500 0.1934; neighbours 8 I at 3.58–3.93 Å
Pb ×4 at 0.1877 0.2500 0.9499; neighbours 6 I at 3.09–3.35 Å
I ×4 at 0.0092 0.2500 0.1139; neighbours 3 Pb at 3.23–3.35 Å, 2 K at 3.58–3.93 Å
I ×4 at 0.1526 0.2500 0.5369; neighbours 2 Pb at 3.19 Å, 2 K at 3.58 Å
I ×4 at 0.3371 0.2500 0.7932; neighbours 1 Pb at 3.09 Å, 4 K at 3.61–3.66 Å
Volume 200.0 Å³ per formula unit, formation energy −504 kJ/mol

K3PrI6
Space group Fm-3m (No. 225), 40 atoms in the conventional cell
Cell: a = 12.628 Å
K ×8 at 0.2500 0.2500 0.2500
K ×4 at 0.5000 0.0000 0.5000; neighbours 6 I at 3.25 Å
Pr ×4 at 0.0000 0.5000 0.0000; neighbours 6 I at 3.06 Å
I ×24 at 0.7427 0.0000 0.0000; neighbours 1 Pr at 3.06 Å, 1 K at 3.25 Å
Volume 503.5 Å³ per formula unit, formation energy −1491 kJ/mol

RbK2PrI6
Space group Fm-3m (No. 225), 40 atoms in the conventional cell
Cell: a = 12.864 Å
K ×8 at 0.2500 0.7500 0.2500
Rb ×4 at 0.0000 0.0000 0.5000; neighbours 6 I at 3.36 Å
Pr ×4 at 0.5000 0.5000 0.0000; neighbours 6 I at 3.07 Å
I ×24 at 0.2385 0.5000 0.5000; neighbours 1 Pr at 3.07 Å, 1 Rb at 3.36 Å
Volume 532.2 Å³ per formula unit, formation energy −1476 kJ/mol

K2PtI5
Space group C2/m (No. 12), 32 atoms in the conventional cell
Cell: a = 9.063 Å, b = 12.196 Å, c = 11.223 Å, β = 90.50 °
K ×8 at 0.7494 0.2229 0.7551; neighbours 8 I at 3.55–3.94 Å
Pt ×2 at 0.0000 0.0000 0.0000; neighbours 6 I at 2.63–3.00 Å
Pt ×2 at 0.0000 0.0000 0.5000; neighbours 6 I at 2.66–2.73 Å
I ×4 at 0.2885 0.0000 0.0384; neighbours 1 Pt at 2.65 Å, 2 K at 3.59 Å
I ×4 at 0.2894 0.0000 0.4547; neighbours 1 Pt at 2.68 Å, 2 K at 3.61 Å
I ×4 at 0.5000 0.2841 0.0000; neighbours 1 Pt at 2.63 Å, 4 K at 3.55–3.65 Å
I ×4 at 0.5000 0.2819 0.5000; neighbours 1 Pt at 2.66 Å, 4 K at 3.67–3.70 Å
I ×4 at 0.0628 0.0000 0.7379; neighbours 2 Pt at 2.73–3.00 Å, 4 K at 3.78–3.94 Å
Volume 310.1 Å³ per formula unit, formation energy −679 kJ/mol

K2PtI6
Space group P4/mnc (No. 128), 18 atoms in the conventional cell
Cell: a = 7.501 Å, c = 11.633 Å
K ×4 at 0.5000 0.0000 0.7500; neighbours 12 I at 3.60–4.31 Å
Pt ×2 at 0.5000 0.5000 0.5000; neighbours 6 I at 2.67 Å
I ×8 at 0.7029 0.1963 0.0000; neighbours 1 Pt at 2.67 Å, 4 K at 3.60–4.31 Å
I ×4 at 0.0000 0.0000 0.2293; neighbours 1 Pt at 2.67 Å, 4 K at 3.76 Å
Volume 327.3 Å³ per formula unit, formation energy −742 kJ/mol

---

### Rb2KScI6
Space group Fm-3m (No. 225), 40 atoms in the conventional cell
Cell: a = 12.178 Å
K ×4 at 0.5000 0.0000 0.0000; neighbours 6 I at 3.24 Å
Rb ×8 at 0.2500 0.2500 0.7500; neighbours 12 I at 4.31 Å
Sc ×4 at 0.5000 0.0000 0.5000; neighbours 6 I at 2.85 Å
I ×24 at 0.2338 0.0000 0.0000; neighbours 1 Sc at 2.85 Å, 1 K at 3.24 Å, 4 Rb at 4.31 Å
Volume 451.5 Å³ per formula unit, formation energy -1493 kJ/mol
Same arrangement of atoms: Pb2ScTaO6, Pb2TcReO6, Cs2NaErF6, Ba2LaPaO6

### Rb2KTlI6
Space group Fm-3m (No. 225), 40 atoms in the conventional cell
Cell: a = 12.315 Å
K ×4 at 0.0000 0.0000 0.0000; neighbours 6 I at 3.24 Å
Rb ×8 at 0.7500 0.7500 0.2500; neighbours 12 I at 4.36 Å
Tl ×4 at 0.5000 0.0000 0.0000; neighbours 6 I at 2.92 Å
I ×24 at 0.7369 0.5000 0.5000; neighbours 1 Tl at 2.92 Å, 1 K at 3.24 Å, 4 Rb at 4.36 Å
Volume 466.9 Å³ per formula unit, formation energy -1008 kJ/mol
Same arrangement of atoms: Sr2LaSbO6, Cs2LiSmCl6, Rb2AuSbCl6, Rb2AgYCl6